Relaxed crystal structures (computed, ±0.05 eV per atom)

### Cu15Si4
Space group I-43d (No. 220), 76 atoms in the conventional cell
Cell: a = 9.661 Å
Cu ×12; neighbours 8 Cu at 2.47–2.57 Å, 4 Si at 2.61 Å
Cu ×48; neighbours 3 Si at 2.42–2.57 Å, 10 Cu at 2.47–3.00 Å
Si ×16; neighbours 12 Cu at 2.42–2.61 Å
Volume 225.4 Å³ per formula unit, formation energy -1.37 eV per formula unit
Same arrangement of atoms: Na15Pb4

### SmCuSi
Space group P-6m2 (No. 187), 3 atoms in the conventional cell
Cell: a = 4.102 Å, c = 3.998 Å
Sm ×1; neighbours 6 Si at 3.10 Å, 6 Cu at 3.10 Å, 8 Sm at 4.00–4.10 Å
Cu ×1; neighbours 3 Si at 2.37 Å, 6 Sm at 3.10 Å
Si ×1; neighbours 3 Cu at 2.37 Å, 6 Sm at 3.10 Å
Volume 58.3 Å³ per formula unit, formation energy -1.93 eV per formula unit
Same arrangement of atoms: LiSrP, LaFeGe, SrPtSb, NdFeGe

### SrCuSi
Space group P6_3/mmc (No. 194), 6 atoms in the conventional cell
Cell: a = 4.105 Å, c = 9.259 Å
Sr ×2; neighbours 6 Si at 3.31 Å, 6 Cu at 3.31 Å, 8 Sr at 4.11–4.63 Å
Cu ×2; neighbours 3 Si at 2.37 Å, 6 Sr at 3.31 Å
Si ×2; neighbours 3 Cu at 2.37 Å, 6 Sr at 3.31 Å
Volume 67.6 Å³ per formula unit, formation energy -0.97 eV per formula unit
Same arrangement of atoms: BaZnSi, BaZnGe

### TbCu2Si2
Space group I4/mmm (No. 139), 10 atoms in the conventional cell
Cell: a = 3.962 Å, c = 9.920 Å
Tb ×2; neighbours 10 Si at 3.04–3.79 Å, 8 Cu at 3.17 Å, 4 Tb at 3.96 Å
Cu ×4; neighbours 4 Si at 2.38 Å, 4 Cu at 2.80 Å, 4 Tb at 3.17 Å
Si ×4; neighbours 1 Si at 2.34 Å, 4 Cu at 2.38 Å, 5 Tb at 3.04–3.79 Å
Volume 77.8 Å³ per formula unit, formation energy -3.07 eV per formula unit
Same arrangement of atoms: NpOs2Si2, DyCo2Si2, EuRh2Si2, UFe2Ge2

### Tb3Cu4Si4
Space group Immm (No. 71), 22 atoms in the conventional cell
Cell: a = 4.136 Å, b = 6.523 Å, c = 13.669 Å
Tb ×4; neighbours 6 Cu at 2.94–3.02 Å, 8 Si at 2.95–3.46 Å, 5 Tb at 3.57–4.14 Å
Tb ×2; neighbours 6 Si at 2.92–2.95 Å, 8 Cu at 3.33 Å, 6 Tb at 3.72–4.14 Å
Cu ×8; neighbours 4 Si at 2.44–2.58 Å, 3 Cu at 2.47–3.15 Å, 5 Tb at 2.94–3.33 Å
Si ×4; neighbours 1 Si at 2.40 Å, 2 Cu at 2.44 Å, 6 Tb at 2.92–2.98 Å
Si ×4; neighbours 6 Cu at 2.50–2.58 Å, 5 Tb at 2.95–3.46 Å
Volume 184.4 Å³ per formula unit, formation energy -7.29 eV per formula unit

### Tb2CuZnSi2
Space group Pmm2 (No. 25), 6 atoms in the conventional cell
Cell: a = 3.984 Å, b = 4.082 Å, c = 7.077 Å
Tb ×1; neighbours 2 Cu at 3.05 Å, 6 Si at 3.09–3.15 Å, 4 Zn at 3.10 Å, 8 Tb at 3.98–4.14 Å
Tb ×1; neighbours 6 Si at 3.04–3.08 Å, 4 Cu at 3.08 Å, 2 Zn at 3.12 Å, 8 Tb at 3.98–4.14 Å
Zn ×1; neighbours 3 Si at 2.39 Å, 6 Tb at 3.10–3.12 Å
Cu ×1; neighbours 3 Si at 2.32 Å, 6 Tb at 3.05–3.08 Å
Si ×1; neighbours 2 Cu at 2.33 Å, 1 Zn at 2.39 Å, 6 Tb at 3.04–3.09 Å
Si ×1; neighbours 1 Cu at 2.32 Å, 2 Zn at 2.39 Å, 6 Tb at 3.08–3.15 Å
Volume 115.1 Å³ per formula unit, formation energy -4.02 eV per formula unit

### Tc2CuSi
Space group Fm-3m (No. 225), 16 atoms in the conventional cell
Cell: a = 5.901 Å
Cu ×4; neighbours 8 Tc at 2.56 Å, 6 Si at 2.95 Å
Si ×4; neighbours 8 Tc at 2.56 Å, 6 Cu at 2.95 Å
Tc ×8; neighbours 4 Si at 2.56 Å, 4 Cu at 2.56 Å, 6 Tc at 2.95 Å
Volume 51.4 Å³ per formula unit, formation energy -0.24 eV per formula unit
Same arrangement of atoms: Ni2AlSi, YTmAg2, Sc2RuNi, MgAu2Zn

### Cu2SiTe3
Space group Imm2 (No. 44), 12 atoms in the conventional cell
Cell: a = 4.164 Å, b = 12.447 Å, c = 5.929 Å
Cu ×4; neighbours 4 Te at 2.54–2.57 Å
Si ×2; neighbours 4 Te at 2.48–2.63 Å
Te ×4; neighbours 1 Si at 2.48 Å, 3 Cu at 2.54–2.56 Å
Te ×2; neighbours 2 Cu at 2.57 Å, 2 Si at 2.63 Å
Volume 153.6 Å³ per formula unit, formation energy -0.93 eV per formula unit